# Crystal structures of LiFe2P2O8 (computed, ±2 kcal/mol)

A) Cm, 133.0 Å³ per formula unit, relative energy 0.0 kcal/mol; a = 7.995 Å, b = 5.339 Å, c = 6.230 Å, β = 91.0 °
   Li: 4 O at 1.95–2.07 Å
   Fe: 6 O at 1.92–2.24 Å
   P: 4 O at 1.50–1.57 Å
   O: 1 P at 1.50–1.57 Å, 0 to 1 Li at 1.95–2.07 Å, 1 to 2 Fe at 1.92–2.24 Å
B) P2_1, 157.2 Å³ per formula unit, relative energy 11.2 kcal/mol; a = 5.018 Å, b = 8.844 Å, c = 7.082 Å, β = 90.5 °
   Li: 5 O at 1.99–2.28 Å
   Fe: 5 O at 1.85–2.21 Å
   P: 4 O at 1.50–1.56 Å
   O: 1 P at 1.50–1.56 Å, 1 to 2 Fe at 1.85–2.21 Å, 0 to 1 Li at 1.99–2.28 Å
C) Pc, 162.2 Å³ per formula unit, relative energy 17.8 kcal/mol; a = 7.916 Å, b = 5.170 Å, c = 8.253 Å, β = 106.1 °
   Li: 4 O at 1.93–2.07 Å
   Fe: 4 O at 1.82–2.04 Å
   P: 4 O at 1.51–1.55 Å
   O: 1 P at 1.51–1.55 Å, 1 Fe at 1.82–2.04 Å, 0 to 1 Li at 1.93–2.07 Å
D) Pc, 171.9 Å³ per formula unit, relative energy 19.5 kcal/mol; a = 5.067 Å, b = 6.932 Å, c = 9.807 Å, β = 93.5 °
   Li: 4 O at 1.96–2.13 Å
   Fe: 4 O at 1.83–2.03 Å
   P: 4 O at 1.51–1.57 Å
   O: 1 P at 1.51–1.57 Å, 1 Fe at 1.83–2.03 Å, 0 to 1 Li at 1.96–2.13 Å
E) Pc, 163.1 Å³ per formula unit, relative energy 26.8 kcal/mol; a = 7.683 Å, b = 5.319 Å, c = 8.262 Å, β = 105.0 °
   Li: 4 O at 1.91–2.00 Å
   Fe: 4 to 5 O at 1.87–2.16 Å
   P: 4 O at 1.52–1.56 Å
   O: 1 P at 1.52–1.56 Å, 1 to 2 Fe at 1.87–2.16 Å, 0 to 1 Li at 1.91–2.00 Å
F) Pmn2_1, 132.7 Å³ per formula unit, relative energy 0.8 kcal/mol; a = 5.343 Å, b = 6.204 Å, c = 8.004 Å
   Li: 4 O at 1.94–2.06 Å
   Fe: 6 O at 1.94–2.22 Å
   P: 4 O at 1.50–1.57 Å
   O: 1 P at 1.50–1.57 Å, 0 to 1 Li at 1.94–2.06 Å, 1 to 2 Fe at 1.94–2.22 Å
G) P1, 132.5 Å³ per formula unit, relative energy 3.8 kcal/mol; a = 4.768 Å, b = 5.137 Å, c = 5.854 Å, α = 86.7 °, β = 71.6 °, γ = 77.0 °
   Li: 4 O at 1.87–2.10 Å
   Fe: 6 O at 1.93–2.17 Å
   P: 4 O at 1.51–1.57 Å
   O: 1 P at 1.51–1.57 Å, 1 to 2 Fe at 1.93–2.17 Å, 0 to 1 Li at 1.87–2.10 Å
H) C2, 174.1 Å³ per formula unit, relative energy 20.4 kcal/mol; a = 6.804 Å, b = 7.611 Å, c = 6.726 Å, β = 92.0 °
   Li: 4 O at 1.99–2.08 Å
   Fe: 4 O at 1.85–2.02 Å
   P: 4 O at 1.50–1.57 Å
   O: 1 P at 1.50–1.57 Å, 0 to 1 Li at 1.99–2.08 Å, 1 Fe at 1.85–2.02 Å

---

# Crystal structures of Fe2PO5 (±7 meV/atom)

a) Pnma, 87.5 Å³ per formula unit, relative energy 0 meV/atom
   Fe: 6 O at 1.89–2.21 Å
   Fe: 6 O at 2.04–2.22 Å
   P: 4 O at 1.51–1.55 Å
   O: 1 P at 1.54 Å, 2 Fe at 2.01–2.10 Å
   O: 1 P at 1.51 Å, 1 Fe at 1.91 Å
   O: 4 Fe at 1.89–2.16 Å
   O: 1 P at 1.55 Å, 3 Fe at 2.21 Å
b) C2/c, 88.2 Å³ per formula unit, relative energy 2 meV/atom
   Fe: 6 O at 1.99–2.04 Å
   Fe: 6 O at 2.08 Å
   P: 4 O at 1.53 Å
   O: 4 Fe at 1.99–2.09 Å
   O: 1 P at 1.53 Å, 2 Fe at 2.04–2.09 Å
   O: 1 P at 1.53 Å, 2 Fe at 2.04–2.08 Å

---

# Relaxed crystal structure (±0.03 eV per atom)

### LiFePO4
Space group Pnma (No. 62), 28 atoms in the conventional cell
Cell: a = 9.208 Å, b = 6.222 Å, c = 4.862 Å
Li ×4 at 0.3320 0.7500 0.4778; neighbours 4 O at 2.00–2.14 Å
Fe ×4 at 0.5000 0.0000 0.0000; neighbours 6 O at 2.00–2.28 Å
P ×4 at 0.3215 0.2500 0.4747; neighbours 4 O at 1.53–1.56 Å
O ×8 at 0.3821 0.0468 0.3412; neighbours 1 P at 1.53 Å, 1 Fe at 2.00 Å, 1 Li at 2.02 Å
O ×4 at 0.3601 0.2500 0.7837; neighbours 1 P at 1.54 Å, 1 Li at 2.00 Å, 2 Fe at 2.28 Å
O ×4 at 0.3452 0.7500 0.9178; neighbours 1 P at 1.56 Å, 1 Li at 2.14 Å, 2 Fe at 2.15 Å
Volume 69.6 Å³ per formula unit, formation energy -16.50 eV per formula unit

---

# Relaxed crystal structure (±0.7 kcal/mol per atom)

FeP4O11
Space group P-1 (No. 2), 64 atoms in the conventional cell
Cell: a = 9.133 Å, b = 9.186 Å, c = 10.624 Å, α = 108.92 °, β = 107.95 °, γ = 90.97 °
Fe ×2; neighbours 6 O at 2.05–2.25 Å
Fe ×2; neighbours 6 O at 2.02–2.23 Å
P ×2; neighbours 4 O at 1.46–1.62 Å
P ×2; neighbours 4 O at 1.46–1.62 Å
P ×2; neighbours 4 O at 1.46–1.58 Å
P ×2; neighbours 4 O at 1.46–1.62 Å
P ×2; neighbours 4 O at 1.45–1.58 Å
P ×2; neighbours 4 O at 1.46–1.58 Å
P ×2; neighbours 4 O at 1.45–1.58 Å
P ×2; neighbours 4 O at 1.47–1.63 Å
O ×2; neighbours 1 P at 1.47 Å, 1 Fe at 2.09 Å
O ×2; neighbours 1 P at 1.46 Å, 1 Fe at 2.16 Å
O ×2; neighbours 1 P at 1.46 Å, 1 Fe at 2.08 Å
O ×2; neighbours 2 P at 1.54–1.60 Å
O ×2; neighbours 2 P at 1.56–1.62 Å
O ×2; neighbours 1 P at 1.48 Å, 1 Fe at 2.05 Å
O ×2; neighbours 2 P at 1.58 Å
O ×2; neighbours 1 P at 1.46 Å, 1 Fe at 2.09 Å
O ×2; neighbours 1 P at 1.47 Å, 1 Fe at 2.02 Å
O ×2; neighbours 1 P at 1.45 Å, 1 Fe at 2.20 Å
O ×2; neighbours 2 P at 1.57–1.62 Å
O ×2; neighbours 2 P at 1.58 Å
O ×2; neighbours 2 P at 1.55–1.62 Å
O ×2; neighbours 2 P at 1.56–1.63 Å
O ×2; neighbours 1 P at 1.47 Å, 1 Fe at 2.02 Å
O ×2; neighbours 1 P at 1.47 Å, 1 Fe at 2.06 Å
O ×2; neighbours 1 P at 1.45 Å, 1 Fe at 2.13 Å
O ×2; neighbours 2 P at 1.55–1.61 Å
O ×2; neighbours 1 P at 1.46 Å, 1 Fe at 2.23 Å
O ×2; neighbours 2 P at 1.55–1.60 Å
O ×2; neighbours 2 P at 1.54–1.61 Å
O ×2; neighbours 1 P at 1.46 Å, 1 Fe at 2.25 Å
Volume 198.8 Å³ per formula unit, formation energy -844 kcal/mol

---

# Crystal structures of FePO6 (±5 kJ/mol)

a) P-1, 114.0 Å³ per formula unit, energy above the lowest 0.0 kJ/mol; a = 5.418 Å, b = 8.844 Å, c = 9.518 Å, α = 91.5 °, β = 90.4 °, γ = 90.1 °
   Fe: 4 O at 1.84–1.86 Å
   P: 4 O at 1.52 Å
   O: 0 to 1 P at 1.52 Å, 0 to 1 Fe at 1.84–1.86 Å, 0 to 1 O at 1.20 Å

b) P2_1/c, 114.7 Å³ per formula unit, energy above the lowest 0.0 kJ/mol; a = 9.015 Å, b = 10.929 Å, c = 9.312 Å, β = 90.6 °
   Fe: 4 O at 1.84–1.86 Å
   P: 4 O at 1.52 Å
   O: 0 to 1 P at 1.52 Å, 0 to 1 Fe at 1.84–1.86 Å, 0 to 1 O at 1.21 Å

c) P2_1/c, 116.3 Å³ per formula unit, energy above the lowest 23.5 kJ/mol; a = 5.298 Å, b = 9.462 Å, c = 10.503 Å, β = 117.9 °
   Fe: 4 O at 1.85–1.87 Å
   P: 4 O at 1.52 Å
   O: 0 to 1 O at 1.20 Å, 0 to 1 P at 1.52 Å, 0 to 1 Fe at 1.85–1.87 Å

---

# Crystal structures of LiFePO5 (±1.2 kcal/mol)

1) Pnma, 80.0 Å³ per formula unit, energy above the lowest 2.3 kcal/mol; a = 6.957 Å, b = 6.217 Å, c = 7.395 Å
   Li: 6 O at 2.04–2.13 Å
   Fe: 6 O at 1.72–2.12 Å
   P: 4 O at 1.52–1.54 Å
   O: 0 to 1 P at 1.52–1.54 Å, 1 to 2 Fe at 1.72–2.12 Å, 0 to 2 Li at 2.04–2.13 Å

2) P-1, 79.8 Å³ per formula unit, energy above the lowest 0.0 kcal/mol; a = 5.074 Å, b = 5.312 Å, c = 6.699 Å, α = 104.6 °, β = 106.2 °, γ = 102.5 °
   Li: 4 O at 1.97–2.12 Å
   Fe: 6 O at 1.79–2.07 Å
   P: 4 O at 1.53 Å
   O: 1 to 2 Fe at 1.79–2.07 Å, 0 to 1 Li at 1.97–2.12 Å, 0 to 1 P at 1.53 Å

3) Pnma, 84.8 Å³ per formula unit, energy above the lowest 5.8 kcal/mol; a = 7.506 Å, b = 5.925 Å, c = 7.625 Å
   Li: 4 O at 1.79–2.09 Å
   Fe: 6 O at 1.82–2.08 Å
   P: 4 O at 1.47–1.56 Å
   O: 0 to 1 P at 1.47–1.56 Å, 0 to 1 Li at 1.79–2.09 Å, 0 to 2 Fe at 1.82–2.08 Å

4) Cc, 81.1 Å³ per formula unit, energy above the lowest 4.7 kcal/mol; a = 12.883 Å, b = 5.184 Å, c = 10.398 Å, β = 110.8 °
   Li: 6 O at 1.97–2.26 Å
   Fe: 6 O at 1.75–2.08 Å
   P: 4 O at 1.51–1.56 Å
   O: 0 to 1 P at 1.51–1.56 Å, 1 to 2 Li at 1.97–2.26 Å, 1 to 2 Fe at 1.75–2.08 Å

---

# Crystal structures of Li2Fe2P3O12 (±3 kcal/mol)

1) Pc, 212.8 Å³ per formula unit, energy above the lowest 0.0 kcal/mol; a = 8.406 Å, b = 8.572 Å, c = 14.496 Å, β = 125.4 °
   Li: 4 O at 1.87–2.08 Å
   Fe: 6 O at 1.78–2.07 Å
   P: 4 O at 1.49–1.59 Å
   O: 1 P at 1.49–1.59 Å, 1 Fe at 1.78–2.07 Å, 0 to 1 Li at 1.87–2.08 Å

2) P-1, 214.9 Å³ per formula unit, energy above the lowest 11.6 kcal/mol; a = 8.241 Å, b = 8.243 Å, c = 8.500 Å, α = 62.3 °, β = 89.7 °, γ = 61.2 °
   Li: 4 to 5 O at 1.87–2.22 Å
   Fe: 6 O at 1.84–2.14 Å
   P: 4 O at 1.50–1.58 Å
   O: 1 P at 1.50–1.58 Å, 0 to 2 Li at 1.87–2.22 Å, 1 Fe at 1.84–2.14 Å

3) P1, 215.4 Å³ per formula unit, energy above the lowest 3.6 kcal/mol; a = 8.444 Å, b = 8.637 Å, c = 11.819 Å, α = 89.5 °, β = 89.7 °, γ = 88.6 °
   Li: 4 O at 1.88–2.10 Å
   Fe: 6 O at 1.79–2.27 Å
   P: 4 O at 1.49–1.60 Å
   O: 1 P at 1.49–1.60 Å, 1 Fe at 1.79–2.27 Å, 0 to 2 Li at 1.88–2.10 Å

4) P-1, 216.7 Å³ per formula unit, energy above the lowest 3.6 kcal/mol; a = 8.186 Å, b = 8.275 Å, c = 8.590 Å, α = 62.3 °, β = 89.4 °, γ = 61.1 °
   Li: 4 to 5 O at 1.89–2.49 Å
   Fe: 6 O at 1.83–2.08 Å
   P: 4 O at 1.50–1.58 Å
   O: 1 P at 1.50–1.58 Å, 1 Fe at 1.83–2.08 Å, 0 to 2 Li at 1.89–2.49 Å

---

# Crystal structures of Fe2P3O13

a) P1, 226.6 Å³ per formula unit, energy above the lowest 7.4 kcal/mol
   Fe: 6 O at 1.80–2.40 Å
   P: 4 O at 1.48–1.62 Å
   O: 0 to 2 P at 1.48–1.62 Å, 0 to 2 Fe at 1.80–2.40 Å, 0 to 1 O at 1.20 Å
b) P2_1, 270.4 Å³ per formula unit, energy above the lowest 0.0 kcal/mol
   Fe: 5 O at 1.62–2.10 Å
   P: 3 to 4 O at 1.46–1.62 Å
   O: 0 to 2 P at 1.46–1.62 Å, 0 to 1 Fe at 1.62–2.10 Å, 0 to 1 O at 1.20 Å

---

# Relaxed crystal structures (±0.05 eV per atom)

Fe3P4O16
Space group P-1 (No. 2), 46 atoms in the conventional cell
Cell: a = 6.232 Å, b = 9.194 Å, c = 10.532 Å, α = 97.11 °, β = 90.74 °, γ = 101.64 °
Fe ×1 at 0.5000 0.5000 0.5000; neighbours 6 O at 1.81–1.90 Å
Fe ×2 at 0.6825 0.2769 0.7290; neighbours 6 O at 1.89–2.23 Å
Fe ×2 at 0.6922 0.2833 0.2229; neighbours 6 O at 1.89–2.25 Å
Fe ×1 at 0.0000 0.5000 0.0000; neighbours 6 O at 1.92–2.06 Å
P ×2 at 0.2265 0.4029 0.2425; neighbours 4 O at 1.49–1.62 Å
P ×2 at 0.2178 0.3970 0.7325; neighbours 4 O at 1.50–1.62 Å
P ×2 at 0.1771 0.8534 0.0367; neighbours 4 O at 1.51–1.62 Å
P ×2 at 0.5325 0.8465 0.5462; neighbours 4 O at 1.49–1.57 Å
O ×2 at 0.0621 0.9971 0.0593; neighbours 1 O at 1.47 Å, 1 P at 1.62 Å
O ×2 at 0.3807 0.3010 0.7502; neighbours 1 P at 1.50 Å, 1 Fe at 1.95 Å
O ×2 at 0.3827 0.3017 0.4750; neighbours 1 P at 1.55 Å, 1 Fe at 1.81 Å
O ×2 at 0.2358 0.0464 0.4323; neighbours 1 P at 1.57 Å
O ×2 at 0.3896 0.3079 0.2053; neighbours 1 P at 1.49 Å, 1 Fe at 1.95 Å
O ×2 at 0.6954 0.4787 0.6302; neighbours 1 P at 1.62 Å, 2 Fe at 1.88–2.23 Å
O ×2 at 0.4163 0.8651 0.4221; neighbours 1 P at 1.53 Å, 1 Fe at 1.94 Å
O ×2 at 0.2954 0.5142 0.6311; neighbours 1 P at 1.62 Å, 2 Fe at 1.90–2.25 Å
O ×2 at 0.3101 0.8694 0.1604; neighbours 1 P at 1.51 Å, 1 Fe at 1.89 Å
O ×2 at 0.3809 0.8519 0.6546; neighbours 1 P at 1.49 Å, 1 Fe at 1.90 Å
O ×2 at 0.2235 0.5221 0.1482; neighbours 1 P at 1.57 Å, 2 Fe at 2.04–2.09 Å
O ×2 at 0.3169 0.8632 0.9209; neighbours 1 P at 1.51 Å, 1 Fe at 1.89 Å
O ×2 at 0.2171 0.5150 0.8536; neighbours 1 P at 1.57 Å, 2 Fe at 2.06–2.09 Å
O ×2 at 0.0048 0.3133 0.2646; neighbours 1 P at 1.50 Å, 1 Fe at 1.95 Å
O ×2 at 0.9934 0.3080 0.6908; neighbours 1 P at 1.50 Å, 1 Fe at 1.96 Å
O ×2 at 0.9986 0.2895 0.9804; neighbours 1 P at 1.52 Å, 1 Fe at 1.92 Å
Volume 293.0 Å³ per formula unit, formation energy −44.09 eV per formula unit

---

V2WCo9
Space group R3m (No. 160), 36 atoms in the conventional cell
Cell: a = 5.025 Å, c = 18.251 Å
V ×3 at 0.3333 0.6667 0.8849; neighbours 12 Co at 2.46–2.54 Å, 3 W at 3.47 Å, 3 V at 3.58 Å
V ×3 at 0.3333 0.6667 0.6668; neighbours 12 Co at 2.50 Å, 3 W at 3.57 Å, 3 V at 3.58 Å
Co ×9 at 0.3431 0.1716 0.8901; neighbours 8 Co at 2.44–2.59 Å, 1 W at 2.50 Å, 3 V at 2.50 Å
Co ×9 at 0.9916 0.4958 0.7775; neighbours 8 Co at 2.45–2.58 Å, 2 V at 2.46–2.51 Å, 2 W at 2.51 Å
Co ×9 at 0.4987 0.5013 0.9994; neighbours 8 Co at 2.46–2.53 Å, 3 V at 2.51–2.54 Å, 1 W at 2.55 Å
W ×3 at 0.0000 0.0000 0.7805; neighbours 12 Co at 2.50–2.55 Å, 6 V at 3.47–3.57 Å
Volume 133.0 Å³ per formula unit, formation energy −1.15 eV per formula unit

---

BaSr7Ti8O20
Space group P1 (No. 1), 144 atoms in the conventional cell
Cell: a = 11.103 Å, b = 11.143 Å, c = 17.478 Å, α = 108.59 °, β = 108.51 °, γ = 90.00 °
Ba: neighbours 10 O at 2.69–2.93 Å
Sr: neighbours 10 O at 2.57–2.99 Å
Ti: neighbours 4 to 6 O at 1.87–2.06 Å
O: neighbours 2 Ti at 1.87–2.06 Å, 1 to 4 Sr at 2.57–2.99 Å, 0 to 3 Ba at 2.69–2.93 Å
Volume 482.8 Å³ per formula unit, formation energy −113.92 eV per formula unit

---

K6Fe2O5
Space group Cm (No. 8), 26 atoms in the conventional cell
Cell: a = 6.860 Å, b = 11.356 Å, c = 6.594 Å, β = 92.90 °
K ×4 at 0.9977 0.7910 0.9942; neighbours 4 O at 2.57–2.75 Å
K ×2 at 0.8598 0.5000 0.1736; neighbours 4 O at 2.82–3.10 Å
K ×4 at 0.0013 0.2414 0.5018; neighbours 5 O at 2.65–2.95 Å
K ×2 at 0.1451 0.5000 0.8300; neighbours 5 O at 2.61–3.03 Å
Fe ×2 at 0.2919 0.5000 0.3310; neighbours 3 O at 1.85–1.89 Å
Fe ×2 at 0.6910 0.5000 0.6942; neighbours 3 O at 1.84–1.88 Å
O ×4 at 0.1994 0.3600 0.2200; neighbours 1 Fe at 1.85 Å, 6 K at 2.62–3.03 Å
O ×2 at 0.4321 0.5000 0.5847; neighbours 2 Fe at 1.88 Å, 3 K at 2.61–2.84 Å
O ×4 at 0.8059 0.6404 0.7719; neighbours 1 Fe at 1.84 Å, 6 K at 2.57–3.10 Å
Volume 256.5 Å³ per formula unit, formation energy −19.24 eV per formula unit

---

BaS
Space group Fm-3m (No. 225), 8 atoms in the conventional cell
Cell: a = 6.357 Å
Ba ×4 at 0.5000 0.0000 0.5000; neighbours 6 S at 3.18 Å
S ×4 at 0.5000 0.5000 0.5000; neighbours 6 Ba at 3.18 Å
Volume 64.2 Å³ per formula unit, formation energy −4.91 eV per formula unit

---

MgTiN2
Space group Pnma (No. 62), 16 atoms in the conventional cell
Cell: a = 6.064 Å, b = 4.251 Å, c = 7.068 Å
Mg ×4 at 0.0838 0.2500 0.3805; neighbours 5 N at 2.10–2.13 Å
Ti ×4 at 0.0769 0.2500 0.8719; neighbours 5 N at 1.92–2.13 Å
N ×4 at 0.0706 0.7500 0.8881; neighbours 3 Ti at 1.92–2.13 Å, 2 Mg at 2.10–2.12 Å
N ×4 at 0.0967 0.7500 0.3603; neighbours 2 Ti at 1.95–1.98 Å, 3 Mg at 2.13 Å
Volume 45.5 Å³ per formula unit, formation energy −5.45 eV per formula unit